# Relaxed crystal structure (calculated, ±3 kJ/mol per atom)

NaLi2FeCPO7
Space group P2_1 (No. 4), 26 atoms in the conventional cell
Cell: a = 5.006 Å, b = 6.469 Å, c = 8.477 Å, β = 96.00 °
Na ×2 at 0.2710 0.0134 0.2332; neighbours 6 O at 2.29–2.68 Å
Li ×2 at 0.7987 0.2604 0.3987; neighbours 4 O at 1.89–2.13 Å
Li ×2 at 0.2730 0.4852 0.2260; neighbours 5 O at 2.08–2.15 Å
Fe ×2 at 0.2132 0.2414 0.8348; neighbours 6 O at 2.06–2.31 Å
P ×2 at 0.7295 0.2486 0.0924; neighbours 4 O at 1.52–1.55 Å
C ×2 at 0.6714 0.7508 0.4567; neighbours 3 O at 1.28–1.29 Å
O ×2 at 0.4081 0.2746 0.4061; neighbours 1 C at 1.28 Å, 2 Li at 1.96–2.10 Å, 1 Na at 2.29 Å
O ×2 at 0.9205 0.7517 0.4340; neighbours 1 C at 1.28 Å, 1 Li at 1.89 Å, 1 Fe at 2.31 Å
O ×2 at 0.4980 0.7258 0.3338; neighbours 1 C at 1.29 Å, 1 Li at 2.08 Å, 1 Fe at 2.14 Å, 1 Na at 2.30 Å
O ×2 at 0.7943 0.0583 0.1993; neighbours 1 P at 1.54 Å, 1 Fe at 2.07 Å, 1 Li at 2.13 Å, 2 Na at 2.39–2.68 Å
O ×2 at 0.8533 0.4293 0.1949; neighbours 1 P at 1.55 Å, 1 Fe at 2.06 Å, 2 Li at 2.09–2.12 Å
O ×2 at 0.4223 0.2775 0.0635; neighbours 1 P at 1.54 Å, 1 Li at 2.12 Å, 1 Fe at 2.12 Å, 1 Na at 2.41 Å
O ×2 at 0.1542 0.7330 0.0656; neighbours 1 P at 1.52 Å, 1 Fe at 2.10 Å, 1 Li at 2.15 Å, 1 Na at 2.34 Å
Volume 136.5 Å³ per formula unit, formation energy -2773 kJ/mol